# Relaxed crystal structures (calculated, ±0.03 eV/atom)

MgSn2WO6
Space group Fm-3m (No. 225), 40 atoms in the conventional cell
Cell: a = 7.881 Å
Mg ×4 at 0.5000 0.0000 0.5000; neighbours 6 O at 2.03 Å
Sn ×8 at 0.2500 0.2500 0.2500; neighbours 12 O at 2.79 Å
W ×4 at 0.0000 0.0000 0.5000; neighbours 6 O at 1.91 Å
O ×24 at 0.7575 0.0000 0.5000; neighbours 1 W at 1.91 Å, 1 Mg at 2.03 Å, 4 Sn at 2.79 Å
Volume 122.4 Å³ per formula unit, formation energy -1.950 eV/atom
Same arrangement of atoms: RbK2MoI6, Cs2KEuCl6, Rb2AgIrF6, Cs2HgSbI6

CuLuB5O10
Space group Ibam (No. 72), 68 atoms in the conventional cell
Cell: a = 6.132 Å, b = 8.450 Å, c = 12.576 Å
Lu ×4 at 0.5000 0.0000 0.7500; neighbours 8 O at 2.22–2.41 Å
Cu ×4 at 0.0000 0.5000 0.0000; neighbours 6 O at 1.96–2.39 Å
B ×16 at 0.3821 0.6917 0.9008; neighbours 3 O at 1.34–1.39 Å
B ×4 at 0.0000 0.0000 0.7500; neighbours 4 O at 1.47 Å
O ×16 at 0.4369 0.8441 0.1117; neighbours 1 B at 1.34 Å, 1 Cu at 1.96 Å, 1 Lu at 2.22 Å
O ×16 at 0.8475 0.0943 0.3137; neighbours 2 B at 1.39–1.47 Å, 1 Lu at 2.41 Å
O ×8 at 0.8499 0.8762 0.0000; neighbours 2 B at 1.39 Å, 1 Cu at 2.39 Å
Volume 162.9 Å³ per formula unit, formation energy -2.719 eV/atom

LuB3O6
Space group Pnma (No. 62), 160 atoms in the conventional cell
Cell: a = 15.692 Å, b = 7.315 Å, c = 12.052 Å
Lu ×4 at 0.0485 0.2500 0.9090; neighbours 10 O at 2.25–3.01 Å
Lu ×4 at 0.3273 0.7500 0.0636; neighbours 9 O at 2.21–2.98 Å
Lu ×4 at 0.8784 0.2500 0.5103; neighbours 8 O at 2.21–2.76 Å
Lu ×4 at 0.8716 0.2500 0.2369; neighbours 8 O at 2.22–2.46 Å
B ×8 at 0.8902 0.5763 0.6427; neighbours 4 O at 1.45–1.51 Å
B ×8 at 0.7821 0.5698 0.8157; neighbours 4 O at 1.43–1.52 Å
B ×8 at 0.3490 0.4209 0.5160; neighbours 4 O at 1.46 Å
B ×8 at 0.0559 0.4259 0.1534; neighbours 4 O at 1.44–1.51 Å
B ×8 at 0.4670 0.9409 0.1763; neighbours 4 O at 1.43–1.52 Å
B ×8 at 0.2409 0.4313 0.8716; neighbours 4 O at 1.43–1.51 Å
O ×8 at 0.9027 0.0428 0.3813; neighbours 1 B at 1.43 Å, 3 Lu at 2.21–2.54 Å
O ×8 at 0.8711 0.9248 0.7655; neighbours 3 B at 1.51–1.52 Å
O ×8 at 0.2782 0.4772 0.2694; neighbours 2 B at 1.43 Å, 1 Lu at 2.22 Å
O ×8 at 0.0238 0.5275 0.7895; neighbours 2 B at 1.47–1.51 Å, 2 Lu at 2.33–2.52 Å
O ×8 at 0.5485 0.9326 0.1220; neighbours 2 B at 1.44 Å, 1 Lu at 2.22 Å
O ×8 at 0.4324 0.0634 0.5693; neighbours 2 B at 1.44–1.46 Å, 2 Lu at 2.29–3.01 Å
O ×8 at 0.8139 0.5345 0.5761; neighbours 2 B at 1.47–1.51 Å, 2 Lu at 2.32–2.45 Å
O ×4 at 0.3430 0.2500 0.4545; neighbours 2 B at 1.46 Å, 2 Lu at 2.35–2.98 Å
O ×8 at 0.2821 0.4313 0.6003; neighbours 2 B at 1.43–1.46 Å, 1 Lu at 2.21 Å
O ×4 at 0.0775 0.2500 0.3969; neighbours 2 B at 1.45 Å, 1 Lu at 2.50 Å
O ×4 at 0.9510 0.7500 0.9018; neighbours 2 B at 1.45 Å, 1 Lu at 2.28 Å
O ×4 at 0.2241 0.7500 0.3599; neighbours 2 B at 1.44 Å, 1 Lu at 2.24 Å
O ×4 at 0.2540 0.7500 0.6404; neighbours 2 B at 1.49 Å, 2 Lu at 2.46–2.76 Å
O ×8 at 0.8376 0.5683 0.0639; neighbours 2 B at 1.46 Å, 1 Lu at 2.25 Å
O ×4 at 0.9322 0.7500 0.3029; neighbours 2 B at 1.52 Å, 2 Lu at 2.30–2.57 Å
Volume 86.5 Å³ per formula unit, formation energy -3.111 eV/atom

GdYV2O8
Space group I-4m2 (No. 119), 24 atoms in the conventional cell
Cell: a = 7.150 Å, c = 6.294 Å
Gd ×2 at 0.5000 0.5000 0.5000; neighbours 8 O at 2.32–2.45 Å
Y ×2 at 0.0000 0.5000 0.7500; neighbours 8 O at 2.31–2.42 Å
V ×2 at 0.0000 0.0000 0.5000; neighbours 4 O at 1.71 Å
V ×2 at 0.5000 0.0000 0.7500; neighbours 4 O at 1.71 Å
O ×8 at 0.1847 0.0000 0.3273; neighbours 1 V at 1.71 Å, 1 Y at 2.31 Å, 1 Gd at 2.45 Å
O ×8 at 0.5000 0.1824 0.5748; neighbours 1 V at 1.71 Å, 1 Gd at 2.32 Å, 1 Y at 2.42 Å
Volume 160.9 Å³ per formula unit, formation energy -3.203 eV/atom